## Na2O with oxides of the 3d metals (computed, ±0.13 eV)

- Mn: reaction MnO + 2 Na2O ⟶ Na4MnO3, reaction energy per formula unit formed 0.00 eV
- Co: reaction CoO + 2 Na2O ⟶ Na4CoO3, reaction energy per formula unit formed -0.60 eV
- Cu: reaction CuO + 2 Na2O ⟶ Na4CuO3, reaction energy per formula unit formed -0.33 eV


## Na2O with oxides of the alkaline earth metals (±18 kJ/mol)

Be: reaction BeO + 3 Na2O -> Na6BeO4; reaction energy per formula unit formed −4 kJ/mol; change in volume −8.1 %. Mg: reaction MgO + 3 Na2O -> Na6MgO4; reaction energy per formula unit formed 17 kJ/mol; change in volume 0.0 %. Ba: reaction BaO + 3 Na2O -> Na6BaO4; reaction energy per formula unit formed 43 kJ/mol; change in volume 8.3 %.